Relaxed crystal structures (computed, ±5 kJ/mol per atom)

### NaGe2N3
Space group Cmc2_1 (No. 36), 24 atoms in the conventional cell
Cell: a = 9.850 Å, b = 5.758 Å, c = 5.106 Å
Na ×4 at 0.5000 0.3382 0.5071
Ge ×8 at 0.1681 0.6567 0.9751
N ×4 at 0.5000 0.2570 0.0454
N ×8 at 0.7911 0.6323 0.6197
Volume 72.4 Å³ per formula unit, formation energy -193 kJ/mol

### Mg3CuSn2S8
Space group Imm2 (No. 44), 28 atoms in the conventional cell
Cell: a = 7.362 Å, b = 7.423 Å, c = 10.443 Å
Mg ×2 at 0.5000 0.5000 0.4844
Mg ×4 at 0.7520 0.5000 0.8751
Cu ×2 at 0.0000 0.5000 0.2665
Sn ×4 at 0.5000 0.7484 0.1253
S ×4 at 0.2389 0.5000 0.6304
S ×4 at 0.0000 0.7311 0.8623
S ×4 at 0.2532 0.5000 0.1225
S ×4 at 0.5000 0.2604 0.8843
Volume 285.3 Å³ per formula unit, formation energy -1259 kJ/mol